## Mixtures of solids and their lowest-energy products at 0 K (calculated, machine-learned potential)

TlBr + Au: no products of lower energy found
ZrTe2 + 2 GeTe → Ge + ZrGeTe4   -7 ± 6 kcal/mol
MgCl2 + ScCl3: no products of lower energy found
PuF4 + LiF: no products of lower energy found
AsBr3 + GeBr4: no products of lower energy found
Eu2S3 + Pr → 2 EuS + PrS   -106 ± 5 kcal/mol
Ho2S3 + PdS: no products of lower energy found
3 PuSe2 + 4 Ho → Pu + 4 HoSe + 2 PuSe   -200 ± 11 kcal/mol
MoCl6 + TaCl5: no products of lower energy found
Na2Te + Hf: no products of lower energy found


## Relaxed crystal structures (±0.7 kcal/mol per atom)

TlBrO3
Space group R3m (No. 160), 15 atoms in the conventional cell
Cell: a = 6.077 Å, c = 8.079 Å
Tl ×3 at 0.3333 0.6667 0.6772; neighbours 9 O at 2.91–3.10 Å
Br ×3 at 0.3333 0.6667 0.1660; neighbours 3 O at 1.66 Å
O ×9 at 0.0465 0.5232 0.0814; neighbours 1 Br at 1.66 Å, 3 Tl at 2.91–3.10 Å
Volume 86.1 Å³ per formula unit, formation energy -26 kcal/mol

YbSm4S5
Space group R-3m (No. 166), 30 atoms in the conventional cell
Cell: a = 4.029 Å, c = 49.406 Å
Yb ×3 at 0.3333 0.6667 0.6667; neighbours 6 S at 2.82 Å
Sm ×6 at 0.6667 0.3333 0.9334; neighbours 6 S at 2.85–2.88 Å
Sm ×6 at 0.3333 0.6667 0.8666; neighbours 6 S at 2.85 Å
S ×6 at 0.0000 0.0000 0.6989; neighbours 3 Yb at 2.82 Å, 3 Sm at 2.88 Å
S ×3 at 0.6667 0.3333 0.8333; neighbours 6 Sm at 2.85 Å
S ×6 at 0.3333 0.6667 0.7665; neighbours 6 Sm at 2.85 Å
Volume 231.6 Å³ per formula unit, formation energy -553 kcal/mol
Same arrangement of atoms: Zn4CdS5, Tm5TeSe4, CoMn4S5, Mn4VSe5

MgPb2W2O8
Space group P1 (No. 1), 13 atoms in the conventional cell
Cell: a = 5.243 Å, b = 5.391 Å, c = 8.156 Å, α = 107.25 °, β = 105.58 °, γ = 94.94 °
Mg ×1 at 0.0348 0.2799 0.5326; neighbours 4 O at 1.92–1.98 Å
Pb ×1 at 0.3403 0.5838 0.2272; neighbours 6 O at 2.23–2.96 Å
Pb ×1 at 0.6733 0.4133 0.8278; neighbours 6 O at 2.34–2.65 Å
W ×1 at 0.8037 0.0551 0.1391; neighbours 6 O at 1.80–2.13 Å
W ×1 at 0.1804 0.9366 0.8629; neighbours 6 O at 1.83–2.23 Å
O ×1 at 0.5229 0.2524 0.0511; neighbours 2 W at 1.99–2.22 Å, 2 Pb at 2.38–2.51 Å
O ×1 at 0.7297 0.0266 0.3370; neighbours 1 W at 1.80 Å, 1 Mg at 1.98 Å, 1 Pb at 2.75 Å
O ×1 at 0.0079 0.6141 0.6955; neighbours 1 W at 1.83 Å, 1 Mg at 1.94 Å, 1 Pb at 2.61 Å
O ×1 at 0.4907 0.7775 0.9564; neighbours 2 W at 1.98–2.02 Å, 2 Pb at 2.35–2.96 Å
O ×1 at 0.1218 0.3145 0.3252; neighbours 1 Mg at 1.92 Å, 1 W at 2.00 Å, 1 Pb at 2.23 Å
O ×1 at 0.9829 0.1995 0.9725; neighbours 2 W at 1.97–2.13 Å, 2 Pb at 2.34–2.61 Å
O ×1 at 0.0161 0.7891 0.0484; neighbours 2 W at 1.98–2.23 Å, 2 Pb at 2.46–2.49 Å
O ×1 at 0.1946 0.1005 0.6973; neighbours 1 W at 1.83 Å, 1 Mg at 1.94 Å, 1 Pb at 2.65 Å
Volume 208.6 Å³ per formula unit, formation energy -549 kcal/mol

Ni3YSe2ClO8
Space group Pmn2_1 (No. 31), 30 atoms in the conventional cell
Cell: a = 6.372 Å, b = 6.881 Å, c = 9.433 Å
Y ×2 at 0.5000 0.2341 0.0013; neighbours 8 O at 2.25–2.48 Å
Ni ×4 at 0.7662 0.5129 0.7679; neighbours 4 O at 1.94–2.05 Å, 1 Cl at 2.40 Å
Ni ×2 at 0.0000 0.2965 0.5028; neighbours 4 O at 1.85–1.93 Å
Se ×2 at 0.0000 0.0888 0.8095; neighbours 3 O at 1.70 Å
Se ×2 at 0.5000 0.9124 0.6932; neighbours 3 O at 1.69 Å
Cl ×2 at 0.5000 0.3718 0.4493; neighbours 2 Ni at 2.40 Å
O ×2 at 0.5000 0.5075 0.8682; neighbours 3 Ni at 1.85–1.94 Å, 1 Y at 2.26 Å
O ×2 at 0.5000 0.9195 0.8730; neighbours 1 Se at 1.70 Å, 1 Ni at 1.93 Å, 1 Y at 2.48 Å
O ×4 at 0.7899 0.2341 0.8404; neighbours 1 Se at 1.70 Å, 1 Ni at 2.04 Å, 1 Y at 2.39 Å
O ×2 at 0.0000 0.4945 0.6353; neighbours 3 Ni at 1.85–1.95 Å, 1 Y at 2.25 Å
O ×4 at 0.2083 0.2338 0.1605; neighbours 1 Se at 1.69 Å, 1 Ni at 2.05 Å, 1 Y at 2.39 Å
O ×2 at 0.0000 0.0803 0.6296; neighbours 1 Se at 1.70 Å, 1 Ni at 1.91 Å, 1 Y at 2.48 Å
Volume 206.8 Å³ per formula unit, formation energy -551 kcal/mol

In3VS4
Space group I-43m (No. 217), 16 atoms in the conventional cell
Cell: a = 7.301 Å
V ×2 at 0.0000 0.0000 0.0000; neighbours 4 S at 2.16 Å
In ×6 at 0.5000 0.5000 0.0000; neighbours 4 S at 2.98 Å
S ×8 at 0.3290 0.6710 0.6710; neighbours 1 V at 2.16 Å, 3 In at 2.98 Å
Volume 194.6 Å³ per formula unit, formation energy -102 kcal/mol
Same arrangement of atoms: Tl3TaS4, In3VSe4, Tl3VS4, Tl3NbS4

LiScW2O8
Space group C2/c (No. 15), 48 atoms in the conventional cell
Cell: a = 9.488 Å, b = 11.502 Å, c = 4.908 Å, β = 90.86 °
Li ×4 at 0.0000 0.3510 0.7500; neighbours 6 O at 2.02–2.41 Å
Sc ×4 at 0.0000 0.8373 0.7500; neighbours 6 O at 2.06–2.16 Å
W ×8 at 0.2422 0.5907 0.7482; neighbours 6 O at 1.78–2.19 Å
O ×8 at 0.1267 0.8176 0.0981; neighbours 1 W at 1.79 Å, 1 Sc at 2.09 Å, 1 Li at 2.41 Å
O ×8 at 0.6431 0.4450 0.5660; neighbours 2 W at 1.94–2.19 Å, 1 Sc at 2.06 Å
O ×8 at 0.1205 0.6912 0.6025; neighbours 1 W at 1.78 Å, 1 Li at 2.12 Å, 1 Sc at 2.16 Å
O ×8 at 0.8579 0.4504 0.9435; neighbours 2 W at 1.86–2.09 Å, 1 Li at 2.02 Å
Volume 133.9 Å³ per formula unit, formation energy -744 kcal/mol


## Median bond lengths in relaxed crystals

- Tl–Br: neighbours 4, average length, median 2.60 Å, average length, middle 80% 2.56–3.60 Å, crystals 9, example TlBr3
- Tl–Br: neighbours 6, average length, median 2.83 Å, average length, middle 80% 2.69–3.26 Å, crystals 66, example Rb2TlBiBr6
- Tl–Br: neighbours 7, average length, median 3.39 Å, average length, middle 80% 3.30–3.45 Å, crystals 6, example Tl2MgPb16Br18O8
- Tl–Br: neighbours 8, average length, median 3.41 Å, average length, middle 80% 3.35–3.48 Å, crystals 30, example Tl2MgPb16Br18O8